Relaxed crystal structures (calculated, from a machine-learned potential, ±0.9 kcal/mol per atom)

TlU3F13
Space group Pmc2_1 (No. 26), 34 atoms in the conventional cell
Cell: a = 7.979 Å, b = 7.315 Å, c = 8.439 Å
U ×4 at 0.7523 0.6037 0.3752; neighbours 9 F at 2.27–2.42 Å
U ×2 at 0.5000 0.8914 0.0391; neighbours 9 F at 2.24–2.44 Å
Tl ×2 at 0.0000 0.1022 0.2366; neighbours 5 F at 2.76–2.91 Å
F ×4 at 0.6941 0.8861 0.4959; neighbours 2 U at 2.28–2.35 Å
F ×2 at 0.5000 0.6006 0.5002; neighbours 2 U at 2.27 Å
F ×4 at 0.8017 0.5461 0.6367; neighbours 2 U at 2.28–2.33 Å
F ×2 at 0.0000 0.7706 0.4100; neighbours 2 U at 2.34 Å, 2 Tl at 2.83–2.91 Å
F ×2 at 0.0000 0.5621 0.8870; neighbours 2 U at 2.32 Å, 1 Tl at 2.76 Å
F ×4 at 0.6716 0.6929 0.9052; neighbours 2 U at 2.28–2.29 Å
F ×2 at 0.5000 0.6390 0.2182; neighbours 3 U at 2.39–2.42 Å
F ×2 at 0.5000 0.0340 0.2740; neighbours 2 U at 2.24–2.30 Å
F ×4 at 0.7570 0.8240 0.1837; neighbours 2 U at 2.28–2.44 Å, 1 Tl at 2.85 Å
Volume 246.3 Å³ per formula unit, formation energy -1473 kcal/mol

Tl2VF6
Space group I4/mmm (No. 139), 18 atoms in the conventional cell
Cell: a = 6.187 Å, c = 8.007 Å
Tl ×4 at 0.5000 0.0000 0.7500; neighbours 8 F at 2.98 Å
V ×2 at 0.0000 0.0000 0.0000; neighbours 6 F at 1.79–1.86 Å
F ×8 at 0.7130 0.2870 0.5000; neighbours 1 V at 1.86 Å, 4 Tl at 2.98 Å
F ×4 at 0.5000 0.5000 0.7235; neighbours 1 V at 1.79 Å
Volume 153.2 Å³ per formula unit, formation energy -513 kcal/mol

* * *

Relaxed crystal structures (±0.04 eV per atom)

TlZnF3
Space group Pm-3m (No. 221), 5 atoms in the conventional cell
Cell: a = 4.104 Å
Tl ×1 at 0.5000 0.5000 0.5000
Zn ×1 at 0.0000 0.0000 0.0000
F ×3 at 0.5000 0.0000 0.0000
Volume 69.1 Å³ per formula unit, formation energy -11.58 eV per formula unit
Same arrangement of atoms: KVF3, AgBeO3, SmGeO3, SnTaO3

TmZrF7
Space group P2_1 (No. 4), 18 atoms in the conventional cell
Cell: a = 5.964 Å, b = 5.721 Å, c = 8.132 Å, β = 103.01 °
Tm ×2 at 0.8472 0.8009 0.8126
Zr ×2 at 0.6845 0.7942 0.2741
F ×2 at 0.0340 0.5904 0.0163
F ×2 at 0.5662 0.0568 0.7358
F ×2 at 0.5685 0.5336 0.7453
F ×2 at 0.0659 0.5336 0.7078
F ×2 at 0.7332 0.7999 0.5252
F ×2 at 0.6365 0.7935 0.0228
F ×2 at 0.0994 0.0207 0.7093
Volume 135.2 Å³ per formula unit, formation energy -37.42 eV per formula unit

UF5
Space group I-42d (No. 122), 48 atoms in the conventional cell
Cell: a = 11.481 Å, c = 5.935 Å
U ×8 at 0.7500 0.0713 0.8750
F ×16 at 0.0604 0.1701 0.4198
F ×8 at 0.2500 0.7525 0.8750
F ×16 at 0.9202 0.3631 0.2152
Volume 97.8 Å³ per formula unit, formation energy -21.55 eV per formula unit

UF4
Space group C2/c (No. 15), 60 atoms in the conventional cell
Cell: a = 12.743 Å, b = 10.807 Å, c = 8.349 Å, β = 126.54 °
U ×8 at 0.7049 0.9282 0.3313
U ×4 at 0.5000 0.7137 0.7500
F ×8 at 0.6241 0.3473 0.1522
F ×8 at 0.6180 0.1202 0.2812
F ×4 at 0.7500 0.2500 0.0000
F ×4 at 0.5000 0.8959 0.2500
F ×8 at 0.3911 0.2058 0.9297
F ×8 at 0.8806 0.9457 0.0433
F ×8 at 0.2881 0.9707 0.8959
Volume 77.0 Å³ per formula unit, formation energy -19.91 eV per formula unit

UF
Space group P-6m2 (No. 187), 2 atoms in the conventional cell
Cell: a = 3.058 Å, c = 4.108 Å
U ×1 at 0.0000 0.0000 0.0000
F ×1 at 0.3333 0.6667 0.5000
Volume 33.3 Å³ per formula unit, formation energy -3.24 eV per formula unit
Same arrangement of atoms: UBr

UF3
Space group P-3m1 (No. 164), 4 atoms in the conventional cell
Cell: a = 4.176 Å, c = 4.630 Å
U ×1 at 0.0000 0.0000 0.0000
F ×2 at 0.6667 0.3333 0.8974
F ×1 at 0.0000 0.0000 0.5000
Volume 69.9 Å³ per formula unit, formation energy -15.23 eV per formula unit
Same arrangement of atoms: UO3

UF5
Space group I-42d (No. 122), 48 atoms in the conventional cell
Cell: a = 11.424 Å, c = 5.142 Å
U ×8 at 0.2500 0.9128 0.3750
F ×16 at 0.8536 0.9263 0.5022
F ×16 at 0.6664 0.0417 0.6994
F ×8 at 0.2500 0.2285 0.8750
Volume 83.9 Å³ per formula unit, formation energy -21.67 eV per formula unit

U2F9
Space group I-43m (No. 217), 44 atoms in the conventional cell
Cell: a = 8.385 Å
U ×8 at 0.3123 0.3123 0.3123
F ×12 at 0.7734 0.0000 0.0000
F ×24 at 0.2071 0.2071 0.5558
Volume 147.4 Å³ per formula unit, formation energy -41.92 eV per formula unit